Relaxed crystal structures (computed, machine-learned potential, ±5 kJ/mol per atom)

### Ba3MoN3
Space group P6_3/m (No. 176), 14 atoms in the conventional cell
Cell: a = 8.347 Å, c = 5.554 Å
Ba ×6 at 0.9097 0.6431 0.2500; neighbours 5 N at 2.84–3.08 Å
Mo ×2 at 0.6667 0.3333 0.7500; neighbours 3 N at 1.85 Å
N ×6 at 0.8791 0.5629 0.7500; neighbours 1 Mo at 1.85 Å, 5 Ba at 2.84–3.08 Å
Volume 167.5 Å³ per formula unit, formation energy −525 kJ/mol

### Ba7Sr5Mo4N16
Space group P2_1 (No. 4), 64 atoms in the conventional cell
Cell: a = 9.946 Å, b = 10.580 Å, c = 11.909 Å, β = 90.20 °
Ba ×2 at 0.4366 0.7741 0.8853; neighbours 8 N at 2.72–3.60 Å
Ba ×2 at 0.9451 0.2265 0.6188; neighbours 8 N at 2.72–3.61 Å
Ba ×2 at 0.0575 0.2285 0.1155; neighbours 8 N at 2.70–3.51 Å
Ba ×2 at 0.5593 0.7730 0.3860; neighbours 8 N at 2.70–3.60 Å
Ba ×2 at 0.6234 0.9730 0.6496; neighbours 7 N at 2.72–3.43 Å
Ba ×2 at 0.3797 0.9738 0.1481; neighbours 7 N at 2.68–3.43 Å
Ba ×2 at 0.8797 0.0273 0.3548; neighbours 7 N at 2.67–3.58 Å
Sr ×2 at 0.7814 0.1258 0.8958; neighbours 6 N at 2.53–3.15 Å
Sr ×2 at 0.2818 0.8758 0.6051; neighbours 6 N at 2.55–3.22 Å
Sr ×2 at 0.7190 0.8757 0.1030; neighbours 6 N at 2.54–3.23 Å
Sr ×2 at 0.2189 0.1238 0.3951; neighbours 6 N at 2.55–3.26 Å
Sr ×2 at 0.1247 0.0325 0.8613; neighbours 6 N at 2.59–2.93 Å
Mo ×2 at 0.4471 0.0972 0.8848; neighbours 4 N at 1.86 Å
Mo ×2 at 0.9548 0.9029 0.6181; neighbours 4 N at 1.86–1.88 Å
Mo ×2 at 0.0496 0.9020 0.1114; neighbours 4 N at 1.86 Å
Mo ×2 at 0.5497 0.0968 0.3854; neighbours 4 N at 1.87 Å
N ×2 at 0.5475 0.2260 0.8185; neighbours 1 Mo at 1.87 Å, 4 Ba at 2.70–3.57 Å, 2 Sr at 2.71–3.23 Å
N ×2 at 0.0538 0.7722 0.6819; neighbours 1 Mo at 1.86 Å, 2 Sr at 2.68–3.26 Å, 3 Ba at 2.70–3.61 Å
N ×2 at 0.9522 0.7675 0.1724; neighbours 1 Mo at 1.87 Å, 3 Sr at 2.63–3.15 Å, 3 Ba at 2.72–3.58 Å
N ×2 at 0.4507 0.2263 0.3184; neighbours 1 Mo at 1.87 Å, 2 Sr at 2.71–3.22 Å, 4 Ba at 2.72–3.56 Å
N ×2 at 0.3186 0.1596 0.9848; neighbours 1 Mo at 1.87 Å, 2 Sr at 2.54–2.77 Å, 3 Ba at 2.83–3.12 Å
N ×2 at 0.8219 0.8415 0.5202; neighbours 1 Mo at 1.88 Å, 1 Sr at 2.55 Å, 4 Ba at 2.84–3.14 Å
N ×2 at 0.1808 0.8434 0.0119; neighbours 1 Mo at 1.87 Å, 2 Sr at 2.58–2.74 Å, 3 Ba at 2.90–3.06 Å
N ×2 at 0.6798 0.1589 0.4849; neighbours 1 Mo at 1.87 Å, 1 Sr at 2.56 Å, 4 Ba at 2.84–3.16 Å
N ×2 at 0.5666 0.9934 0.9649; neighbours 1 Mo at 1.88 Å, 2 Sr at 2.56–2.69 Å, 3 Ba at 2.82–3.46 Å
N ×2 at 0.0703 0.0060 0.5345; neighbours 1 Mo at 1.87 Å, 2 Sr at 2.55–2.65 Å, 3 Ba at 2.83–3.48 Å
N ×2 at 0.9326 0.0065 0.0302; neighbours 1 Mo at 1.87 Å, 3 Sr at 2.53–2.79 Å, 2 Ba at 2.84–3.42 Å
N ×2 at 0.4318 0.9945 0.4671; neighbours 1 Mo at 1.87 Å, 2 Sr at 2.55–2.66 Å, 3 Ba at 2.84–3.43 Å
N ×2 at 0.3618 0.9966 0.7779; neighbours 1 Mo at 1.86 Å, 2 Sr at 2.55–2.59 Å, 3 Ba at 2.78–3.60 Å
N ×2 at 0.8779 0.0038 0.7292; neighbours 1 Mo at 1.87 Å, 2 Sr at 2.56–2.93 Å, 3 Ba at 2.72–3.51 Å
N ×2 at 0.1278 0.0004 0.2239; neighbours 1 Mo at 1.86 Å, 1 Sr at 2.58 Å, 4 Ba at 2.68–3.53 Å
N ×2 at 0.6302 0.9944 0.2772; neighbours 1 Mo at 1.87 Å, 1 Sr at 2.58 Å, 4 Ba at 2.67–3.60 Å
Volume 626.6 Å³ per formula unit, formation energy −2998 kJ/mol

### Ba2NdMoO6
Space group C2/m (No. 12), 20 atoms in the conventional cell
Cell: a = 8.364 Å, b = 8.605 Å, c = 5.953 Å, β = 134.62 °
Ba ×4 at 0.5000 0.7517 0.0000; neighbours 12 O at 2.76–3.27 Å
Nd ×2 at 0.0000 0.0000 0.5000; neighbours 6 O at 2.29–2.33 Å
Mo ×2 at 0.5000 0.0000 0.5000; neighbours 6 O at 1.91–2.01 Å
O ×4 at 0.0000 0.7336 0.5000; neighbours 1 Mo at 2.01 Å, 1 Nd at 2.29 Å, 4 Ba at 2.98 Å
O ×4 at 0.3089 0.0000 0.0347; neighbours 1 Mo at 2.00 Å, 1 Nd at 2.29 Å, 4 Ba at 2.76–3.26 Å
O ×4 at 0.7340 0.5000 0.4177; neighbours 1 Mo at 1.91 Å, 1 Nd at 2.33 Å, 4 Ba at 2.80–3.27 Å
Volume 152.5 Å³ per formula unit, formation energy −2902 kJ/mol

### BaNd2Mo4O16
Space group C2/c (No. 15), 92 atoms in the conventional cell
Cell: a = 5.299 Å, b = 12.735 Å, c = 19.298 Å, β = 91.19 °
Ba ×4 at 0.0000 0.0336 0.2500; neighbours 10 O at 2.68–3.10 Å
Nd ×8 at 0.5021 0.3524 0.9666; neighbours 8 O at 2.37–2.50 Å
Mo ×8 at 0.9906 0.4409 0.4071; neighbours 5 O at 1.71–2.67 Å
Mo ×8 at 0.4929 0.2418 0.1513; neighbours 4 O at 1.72–1.84 Å
O ×8 at 0.1523 0.3299 0.0475; neighbours 1 Mo at 1.83 Å, 2 Nd at 2.46 Å
O ×8 at 0.3422 0.2593 0.4311; neighbours 1 Mo at 1.84 Å, 2 Nd at 2.41–2.43 Å
O ×8 at 0.8688 0.1387 0.6767; neighbours 2 Mo at 1.73–2.67 Å, 1 Ba at 2.69 Å
O ×8 at 0.6259 0.0843 0.8294; neighbours 1 Mo at 1.71 Å, 1 Ba at 2.94 Å
O ×8 at 0.2504 0.0169 0.5361; neighbours 1 Mo at 1.82 Å, 2 Nd at 2.49 Å
O ×8 at 0.7291 0.0436 0.1063; neighbours 1 Mo at 1.77 Å, 1 Nd at 2.42 Å, 1 Ba at 3.10 Å
O ×8 at 0.2896 0.1977 0.2878; neighbours 1 Mo at 1.72 Å, 1 Ba at 2.68 Å
O ×8 at 0.2592 0.3514 0.8622; neighbours 1 Mo at 1.80 Å, 1 Nd at 2.37 Å, 1 Ba at 2.93 Å
Volume 325.5 Å³ per formula unit, formation energy −5899 kJ/mol

### Ba2NdMoO6
Space group P-1 (No. 2), 10 atoms in the conventional cell
Cell: a = 5.953 Å, b = 5.953 Å, c = 5.999 Å, α = 119.35 °, β = 119.25 °, γ = 90.76 °
Ba ×2 at 0.2485 0.7488 0.4967; neighbours 12 O at 2.76–3.28 Å
Nd ×1 at 0.0000 0.0000 0.0000; neighbours 6 O at 2.29–2.33 Å
Mo ×1 at 0.5000 0.5000 0.0000; neighbours 6 O at 1.91–2.01 Å
O ×2 at 0.7338 0.7366 0.4673; neighbours 1 Mo at 2.01 Å, 1 Nd at 2.29 Å, 4 Ba at 2.96–3.00 Å
O ×2 at 0.6819 0.7646 0.9970; neighbours 1 Mo at 1.91 Å, 1 Nd at 2.33 Å, 4 Ba at 2.80–3.28 Å
O ×2 at 0.7754 0.3101 0.0020; neighbours 1 Mo at 2.00 Å, 1 Nd at 2.29 Å, 4 Ba at 2.76–3.27 Å
Volume 152.5 Å³ per formula unit, formation energy −2902 kJ/mol

### Ba2NiMoO6
Space group Fm-3m (No. 225), 40 atoms in the conventional cell
Cell: a = 8.014 Å
Ba ×8 at 0.2500 0.2500 0.2500; neighbours 12 O at 2.83 Å
Ni ×4 at 0.5000 0.5000 0.0000; neighbours 6 O at 2.09 Å
Mo ×4 at 0.0000 0.0000 0.5000; neighbours 6 O at 1.92 Å
O ×24 at 0.7605 0.0000 0.5000; neighbours 1 Mo at 1.92 Å, 1 Ni at 2.09 Å, 4 Ba at 2.83 Å
Volume 128.7 Å³ per formula unit, formation energy −2445 kJ/mol

### BaMoO2
Space group C2 (No. 5), 32 atoms in the conventional cell
Cell: a = 8.792 Å, b = 9.251 Å, c = 7.335 Å, β = 120.50 °
Ba ×4 at 0.7508 0.1345 0.1642; neighbours 7 O at 2.54–2.96 Å
Ba ×4 at 0.5360 0.8730 0.2757; neighbours 6 O at 2.54–2.79 Å
Mo ×4 at 0.3435 0.1538 0.3820; neighbours 5 O at 2.07–2.50 Å, 3 Mo at 2.39–2.71 Å
Mo ×4 at 0.5277 0.3732 0.3386; neighbours 4 O at 2.05–2.19 Å, 3 Mo at 2.65–2.71 Å
O ×4 at 0.2538 0.8939 0.3251; neighbours 2 Mo at 2.05–2.50 Å, 3 Ba at 2.56–2.69 Å
O ×4 at 0.5909 0.6037 0.3722; neighbours 2 Mo at 2.19–2.23 Å, 3 Ba at 2.57–2.96 Å
O ×4 at 0.2483 0.8211 0.8718; neighbours 2 Mo at 2.17–2.23 Å, 4 Ba at 2.66–2.91 Å
O ×4 at 0.4774 0.1472 0.7223; neighbours 3 Mo at 2.07–2.15 Å, 3 Ba at 2.54–2.90 Å
Volume 64.2 Å³ per formula unit, formation energy −702 kJ/mol

### Ba2Mo3O7
Space group Pmmm (No. 47), 12 atoms in the conventional cell
Cell: a = 3.862 Å, b = 3.912 Å, c = 11.856 Å
Ba ×2 at 0.5000 0.5000 0.7875; neighbours 10 O at 2.69–3.17 Å
Mo ×2 at 0.0000 0.0000 0.5948; neighbours 4 O at 1.98 Å, 1 Mo at 2.25 Å
Mo ×1 at 0.0000 0.0000 0.0000; neighbours 4 O at 1.85–1.96 Å
O ×1 at 0.0000 0.5000 0.0000; neighbours 2 Mo at 1.96 Å, 4 Ba at 3.17 Å
O ×2 at 0.5000 0.0000 0.6316; neighbours 2 Mo at 1.98 Å, 2 Ba at 2.69 Å
O ×2 at 0.0000 0.5000 0.6265; neighbours 2 Mo at 1.99 Å, 2 Ba at 2.71 Å
O ×2 at 0.0000 0.0000 0.8438; neighbours 1 Mo at 1.85 Å, 4 Ba at 2.83 Å
Volume 179.1 Å³ per formula unit, formation energy −2570 kJ/mol